Crystal structures (computed, ±1.2 kcal/mol per atom)

### Li5Mn8B8O24
Space group P1 (No. 1), 45 atoms in the conventional cell
Cell: a = 5.214 Å, b = 8.958 Å, c = 11.198 Å, α = 67.08 °, β = 78.11 °, γ = 89.61 °
Li ×1 at 0.9222 0.0822 0.8391; neighbours 4 O at 1.85–2.04 Å
Li ×1 at 0.6952 0.8227 0.3270; neighbours 4 O at 1.86–2.08 Å
Li ×1 at 0.4369 0.5939 0.8441; neighbours 4 O at 1.88–2.15 Å
Li ×1 at 0.3507 0.2035 0.6001; neighbours 4 O at 1.87–2.13 Å
Li ×1 at 0.1756 0.3297 0.3295; neighbours 4 O at 1.87–2.10 Å
Mn ×1 at 0.9173 0.3886 0.8700; neighbours 5 O at 1.89–2.01 Å
Mn ×1 at 0.8392 0.0105 0.6228; neighbours 5 O at 2.05–2.23 Å
Mn ×1 at 0.6570 0.4684 0.3713; neighbours 5 O at 2.06–2.17 Å
Mn ×1 at 0.3996 0.9072 0.8767; neighbours 5 O at 2.03–2.19 Å
Mn ×1 at 0.6019 0.0948 0.1124; neighbours 5 O at 2.01–2.24 Å
Mn ×1 at 0.3513 0.5421 0.6153; neighbours 5 O at 1.98–2.29 Å
Mn ×1 at 0.1653 0.9954 0.3643; neighbours 5 O at 1.89–2.00 Å
Mn ×1 at 0.0910 0.6219 0.1232; neighbours 5 O at 1.89–2.01 Å
B ×1 at 0.8984 0.7217 0.8803; neighbours 3 O at 1.34–1.42 Å
B ×1 at 0.8463 0.3475 0.6353; neighbours 3 O at 1.36–1.41 Å
B ×1 at 0.6372 0.1403 0.3744; neighbours 3 O at 1.36–1.39 Å
B ×1 at 0.3971 0.2430 0.8660; neighbours 3 O at 1.34–1.40 Å
B ×1 at 0.6120 0.7510 0.1274; neighbours 3 O at 1.34–1.39 Å
B ×1 at 0.3469 0.8697 0.6228; neighbours 3 O at 1.33–1.40 Å
B ×1 at 0.1650 0.6627 0.3610; neighbours 3 O at 1.34–1.42 Å
B ×1 at 0.0940 0.2687 0.1258; neighbours 3 O at 1.33–1.41 Å
O ×1 at 0.9764 0.2138 0.6401; neighbours 1 B at 1.36 Å, 2 Li at 1.92–2.03 Å, 1 Mn at 2.05 Å
O ×1 at 0.9462 0.4545 0.6822; neighbours 1 B at 1.41 Å, 2 Mn at 1.92–2.13 Å
O ×1 at 0.8101 0.8768 0.8355; neighbours 1 B at 1.39 Å, 1 Li at 1.95 Å, 2 Mn at 2.13–2.18 Å
O ×1 at 0.7810 0.5950 0.8712; neighbours 1 B at 1.34 Å, 1 Li at 1.88 Å, 1 Mn at 1.98 Å
O ×1 at 0.8853 0.1346 0.4026; neighbours 1 B at 1.39 Å, 2 Mn at 2.00–2.23 Å, 1 Li at 2.10 Å
O ×1 at 0.6430 0.2144 0.8992; neighbours 1 B at 1.40 Å, 2 Mn at 2.01–2.17 Å, 1 Li at 2.04 Å
O ×1 at 0.9018 0.2765 0.0542; neighbours 1 B at 1.39 Å, 2 Mn at 1.89–2.08 Å
O ×1 at 0.6228 0.3791 0.5844; neighbours 1 B at 1.38 Å, 1 Li at 2.06 Å, 2 Mn at 2.10–2.17 Å
O ×1 at 0.7144 0.5997 0.1613; neighbours 1 B at 1.39 Å, 2 Mn at 1.92–2.14 Å
O ×1 at 0.7328 0.8753 0.1388; neighbours 1 B at 1.34 Å, 1 Li at 1.94 Å, 1 Mn at 2.01 Å
O ×1 at 0.4312 0.9859 0.6627; neighbours 1 B at 1.39 Å, 1 Li at 1.87 Å, 2 Mn at 2.08–2.19 Å
O ×1 at 0.4441 0.7245 0.6605; neighbours 1 B at 1.33 Å, 1 Li at 1.92 Å, 1 Mn at 1.98 Å
O ×1 at 0.5562 0.0264 0.3310; neighbours 1 B at 1.39 Å, 1 Li at 1.97 Å, 2 Mn at 2.00–2.24 Å
O ×1 at 0.3071 0.3962 0.8392; neighbours 1 B at 1.39 Å, 1 Li at 1.93 Å, 2 Mn at 1.99–2.29 Å
O ×1 at 0.4752 0.2522 0.3945; neighbours 1 B at 1.36 Å, 2 Li at 1.87–2.13 Å, 1 Mn at 2.06 Å
O ×1 at 0.2527 0.1219 0.8622; neighbours 1 B at 1.34 Å, 1 Li at 1.85 Å, 1 Mn at 2.03 Å
O ×1 at 0.3981 0.6348 0.4042; neighbours 1 B at 1.38 Å, 1 Li at 2.08 Å, 2 Mn at 2.09–2.14 Å
O ×1 at 0.1273 0.7041 0.9326; neighbours 1 B at 1.42 Å, 2 Mn at 1.93–2.12 Å, 1 Li at 2.15 Å
O ×1 at 0.3834 0.7705 0.0813; neighbours 1 B at 1.38 Å, 2 Mn at 1.89–2.12 Å
O ×1 at 0.1509 0.9075 0.5493; neighbours 1 B at 1.40 Å, 2 Mn at 1.89–2.05 Å
O ×1 at 0.1960 0.1157 0.1788; neighbours 1 B at 1.41 Å, 2 Mn at 1.90–2.13 Å
O ×1 at 0.1769 0.3934 0.1487; neighbours 1 B at 1.33 Å, 1 Li at 1.88 Å, 1 Mn at 2.01 Å
O ×1 at 0.0700 0.5492 0.3166; neighbours 1 B at 1.42 Å, 2 Mn at 1.98–2.16 Å, 1 Li at 2.00 Å
O ×1 at 0.0280 0.7895 0.3627; neighbours 1 B at 1.34 Å, 1 Li at 1.86 Å, 1 Mn at 1.99 Å
Volume 469.8 Å³ per formula unit, formation energy -2492 kcal/mol

### SiC
Space group F-43m (No. 216), 8 atoms in the conventional cell
Cell: a = 4.347 Å
Si ×4 at 0.0000 0.5000 0.0000; neighbours 4 C at 1.88 Å
C ×4 at 0.7500 0.2500 0.7500; neighbours 4 Si at 1.88 Å
Volume 20.5 Å³ per formula unit, formation energy -17 kcal/mol
Same arrangement of atoms: AlAs, TlSb, PtN, MnP

### SrCa7Co7FeO20
Space group P1 (No. 1), 144 atoms in the conventional cell
Cell: a = 10.535 Å, b = 10.960 Å, c = 16.862 Å, α = 108.89 °, β = 108.12 °, γ = 90.07 °
Sr: neighbours 9 O at 2.41–3.15 Å
Ca: neighbours 8 to 9 O at 2.28–3.14 Å
Fe: neighbours 4 O at 1.82–1.91 Å
Co: neighbours 4 to 6 O at 1.79–2.26 Å
O: neighbours 0 to 2 Co at 1.79–2.26 Å, 1 to 4 Ca at 2.28–3.14 Å, 0 to 3 Sr at 2.41–3.15 Å, 0 to 2 Fe at 1.82–1.91 Å
Volume 434.9 Å³ per formula unit, formation energy -1803 kcal/mol